Relaxed crystal structures (calculated, machine-learned potential, ±5 kJ/mol per atom)

LiNi9O13
Space group Cm (No. 8), 46 atoms in the conventional cell
Cell: a = 9.729 Å, b = 2.813 Å, c = 16.067 Å, β = 99.38 °
Li ×2 at 0.4619 0.5000 0.3545; neighbours 6 O at 1.91–2.39 Å
Ni ×2 at 0.4951 0.0000 0.5165; neighbours 6 O at 1.85–2.02 Å
Ni ×2 at 0.1396 0.5000 0.0442; neighbours 6 O at 1.99–2.06 Å
Ni ×2 at 0.3443 0.0000 0.9542; neighbours 6 O at 1.91–2.09 Å
Ni ×2 at 0.2422 0.5000 0.4312; neighbours 6 O at 1.94–2.29 Å
Ni ×2 at 0.2453 0.0000 0.6000; neighbours 6 O at 1.93–2.07 Å
Ni ×2 at 0.4165 0.5000 0.1207; neighbours 6 O at 1.86–2.25 Å
Ni ×2 at 0.0536 0.0000 0.8798; neighbours 6 O at 1.81–2.05 Å
Ni ×2 at 0.1112 0.0000 0.2424; neighbours 5 O at 1.87–2.00 Å
Ni ×2 at 0.4948 0.5000 0.6776; neighbours 6 O at 1.79–2.01 Å
O ×2 at 0.4935 0.5000 0.9960; neighbours 6 Ni at 2.05–2.25 Å
O ×2 at 0.4035 0.5000 0.2348; neighbours 2 Ni at 1.86–2.00 Å, 1 Li at 1.91 Å
O ×2 at 0.1085 0.0000 0.7775; neighbours 2 Ni at 1.79 Å
O ×2 at 0.2891 0.0000 0.0668; neighbours 5 Ni at 1.97–2.01 Å
O ×2 at 0.1850 0.5000 0.9241; neighbours 5 Ni at 1.95–2.09 Å
O ×2 at 0.0815 0.5000 0.1576; neighbours 5 Ni at 1.95–2.14 Å
O ×2 at 0.4293 0.0000 0.8554; neighbours 3 Ni at 1.85–1.91 Å
O ×2 at 0.1296 0.5000 0.3198; neighbours 3 Ni at 1.87–1.94 Å, 2 Li at 2.29 Å
O ×2 at 0.3833 0.0000 0.7007; neighbours 3 Ni at 1.85–1.93 Å
O ×2 at 0.3761 0.0000 0.4143; neighbours 3 Ni at 1.85–1.97 Å, 2 Li at 1.96 Å
O ×2 at 0.1040 0.5000 0.6276; neighbours 5 Ni at 1.92–2.06 Å
O ×2 at 0.1228 0.0000 0.4842; neighbours 5 Ni at 2.00–2.09 Å, 1 Li at 2.39 Å
O ×2 at 0.3784 0.5000 0.5619; neighbours 6 Ni at 2.01–2.29 Å
Volume 216.9 Å³ per formula unit, formation energy -2180 kJ/mol

K2ZrH2Si3O10
Space group P2_12_12_1 (No. 19), 72 atoms in the conventional cell
Cell: a = 7.147 Å, b = 10.203 Å, c = 13.282 Å
K ×4 at 0.7868 0.4283 0.5768; neighbours 9 O at 2.81–3.34 Å
K ×4 at 0.8658 0.2833 0.8672; neighbours 9 O at 2.68–3.46 Å
Zr ×4 at 0.2386 0.4500 0.7079; neighbours 6 O at 2.04–2.11 Å
Si ×4 at 0.2734 0.4697 0.4505; neighbours 4 O at 1.59–1.64 Å
Si ×4 at 0.0027 0.3217 0.3286; neighbours 4 O at 1.60–1.64 Å
Si ×4 at 0.5889 0.3652 0.3346; neighbours 4 O at 1.61–1.65 Å
H ×4 at 0.8290 0.2334 0.0919; neighbours 1 O at 0.98 Å
H ×4 at 0.9620 0.3469 0.1173; neighbours 1 O at 0.98 Å
O ×4 at 0.2544 0.4193 0.8651; neighbours 1 Si at 1.61 Å, 1 Zr at 2.11 Å, 1 K at 3.10 Å
O ×4 at 0.0997 0.3819 0.2299; neighbours 1 Si at 1.61 Å, 1 Zr at 2.09 Å, 1 K at 2.85 Å
O ×4 at 0.5082 0.4468 0.2408; neighbours 1 Si at 1.61 Å, 1 Zr at 2.10 Å, 3 K at 2.92–3.35 Å
O ×4 at 0.2253 0.5187 0.5615; neighbours 1 Si at 1.59 Å, 1 Zr at 2.07 Å, 2 K at 2.93–3.27 Å
O ×4 at 0.1398 0.3428 0.4255; neighbours 2 Si at 1.63 Å, 2 K at 2.96–3.34 Å
O ×4 at 0.0640 0.2896 0.6830; neighbours 1 Si at 1.61 Å, 1 Zr at 2.08 Å, 2 K at 2.81 Å
O ×4 at 0.8090 0.4004 0.3552; neighbours 2 Si at 1.64 Å, 2 K at 2.96–3.46 Å
O ×4 at 0.4891 0.4154 0.4394; neighbours 2 Si at 1.64 Å, 2 K at 2.81–3.38 Å
O ×4 at 0.4650 0.3322 0.6833; neighbours 1 Si at 1.60 Å, 1 Zr at 2.04 Å, 1 K at 2.87 Å
O ×4 at 0.8712 0.3188 0.0669; neighbours 2 H at 0.98 Å, 2 K at 2.68–2.82 Å
Volume 242.1 Å³ per formula unit, formation energy -4932 kJ/mol

LiMnO2
Space group C2/m (No. 12), 8 atoms in the conventional cell
Cell: a = 5.381 Å, b = 2.806 Å, c = 5.310 Å, β = 115.37 °
Li ×2 at 0.0000 0.5000 0.5000; neighbours 6 O at 2.09–2.25 Å
Mn ×2 at 0.0000 0.0000 0.0000; neighbours 6 O at 1.92–2.28 Å, 2 Mn at 2.81 Å
O ×4 at 0.7283 0.0000 0.2313; neighbours 3 Mn at 1.92–2.28 Å, 3 Li at 2.09–2.25 Å
Volume 36.2 Å³ per formula unit, formation energy -848 kJ/mol

Mg14CeY
Space group P-6m2 (No. 187), 16 atoms in the conventional cell
Cell: a = 6.647 Å, c = 10.293 Å
Ce ×1 at 0.0000 0.0000 0.5000; neighbours 12 Mg at 3.25–3.32 Å
Y ×1 at 0.0000 0.0000 0.0000; neighbours 12 Mg at 3.22–3.32 Å
Mg ×3 at 0.0057 0.5028 0.0000; neighbours 10 Mg at 3.17–3.38 Å, 2 Y at 3.32 Å
Mg ×3 at 0.0138 0.5069 0.5000; neighbours 10 Mg at 3.19–3.46 Å, 2 Ce at 3.32 Å
Mg ×6 at 0.1706 0.8294 0.2479; neighbours 10 Mg at 3.17–3.40 Å, 1 Y at 3.22 Å, 1 Ce at 3.25 Å
Mg ×2 at 0.6667 0.3333 0.2542; neighbours 12 Mg at 3.22–3.32 Å
Volume 393.9 Å³ per formula unit, formation energy 3 kJ/mol

Na4Ca3ZrP2S4O24
Space group P1 (No. 1), 114 atoms in the conventional cell
Cell: a = 8.821 Å, b = 8.904 Å, c = 22.781 Å, α = 87.19 °, β = 88.89 °, γ = 61.68 °
Na: neighbours 4 to 8 O at 2.21–2.94 Å
Ca: neighbours 6 to 7 O at 2.20–3.06 Å
Zr: neighbours 6 O at 2.00–2.21 Å
P: neighbours 4 O at 1.48–1.58 Å
S: neighbours 4 O at 1.43–1.52 Å
O: neighbours 0 to 1 S at 1.43–1.52 Å, 0 to 2 Ca at 2.20–3.06 Å, 0 to 3 Na at 2.21–2.94 Å, 0 to 1 P at 1.48–1.58 Å, 0 to 1 Zr at 2.00–2.21 Å
Volume 524.4 Å³ per formula unit, formation energy -9192 kJ/mol

Pd2FeN2
Space group R-3m (No. 166), 15 atoms in the conventional cell
Cell: a = 2.786 Å, c = 24.738 Å
Fe ×3 at 0.3333 0.6667 0.1667; neighbours 6 N at 1.93 Å
Pd ×6 at 0.6667 0.3333 0.0453; neighbours 1 N at 1.94 Å
N ×6 at 0.0000 0.0000 0.2094; neighbours 3 Fe at 1.93 Å, 1 Pd at 1.94 Å
Volume 55.4 Å³ per formula unit, formation energy 215 kJ/mol